Crystal structures (calculated, machine-learned potential, ±6 kJ/mol per atom)

### Ce2US5
Space group Pnma (No. 62), 32 atoms in the conventional cell
Cell: a = 11.826 Å, b = 8.150 Å, c = 7.458 Å
Ce ×8 at 0.1757 0.0010 0.4697
U ×4 at 0.0084 0.2500 0.9298
S ×4 at 0.0017 0.2500 0.5462
S ×4 at 0.1882 0.2500 0.1648
S ×8 at 0.9065 0.4594 0.1667
S ×4 at 0.7854 0.2500 0.8101
Volume 179.7 Å³ per formula unit, formation energy -1758 kJ/mol

---

### SrGe3
Space group I4/mmm (No. 139), 32 atoms in the conventional cell
Cell: a = 7.707 Å, c = 11.978 Å
Sr ×4 at 0.5000 0.5000 0.6712
Sr ×4 at 0.5000 0.0000 0.7500
Ge ×8 at 0.8366 0.5000 0.5000
Ge ×16 at 0.8173 0.1827 0.6066
Volume 88.9 Å³ per formula unit, formation energy -110 kJ/mol
Same arrangement of atoms: YbSi3, CaGe3, BaGe3

---

### UReB4
Space group Cmmm (No. 65), 24 atoms in the conventional cell
Cell: a = 7.302 Å, b = 9.338 Å, c = 3.588 Å
U ×4 at 0.5000 0.1993 0.5000
Re ×4 at 0.1854 0.0000 0.5000
B ×8 at 0.2227 0.8410 0.0000
B ×4 at 0.3789 0.0000 0.0000
B ×4 at 0.5000 0.4075 0.0000
Volume 61.2 Å³ per formula unit, formation energy -340 kJ/mol